Lowest-energy products of mixtures of solids, 0 K (calculated)

Sc2O3 + Nb: no products of lower energy found

PtCl2 + LaCl3: no products of lower energy found